Lowest-energy products of mixtures of solids, 0 K (computed)

ZnBr2 + AsBr3: no products of lower energy found

3 TaF5 + 5 Y = 3 Ta + 5 YF3
Formation energies (kJ/mol): TaF5 -1923.64; Y 0.00; Ta 0.00; YF3 -1734.27.
ΔE = 3×(0.00) + 5×(-1734.27) − 3×(-1923.64) − 5×(0.00) ≈ -2900 ± 40 kJ/mol

CuCl2 + 2 RbCl = Rb2CuCl4
Formation energies (kJ/mol): CuCl2 -218; RbCl -436; Rb2CuCl4 -1113.
ΔE = 1×(-1113) − 1×(-218) − 2×(-436) = -23 ± 5 kJ/mol


ZnBr2 + CeBr3: no products of lower energy found
Yb2S3 + HgS: no products of lower energy found
3 Na2O + 2 Tb ⟶ 6 Na + Tb2O3   -148 ± 5 kcal/mol
MoCl6 + 2 In ⟶ 2 InCl2 + MoCl2   -117 ± 4 kcal/mol
3 ThF4 + 4 Ce ⟶ 3 Th + 4 CeF3   -119 ± 9 kcal/mol
TiBr4 + Au: no products of lower energy found
OsO2 + 2 Mg ⟶ Os + 2 MgO   -220 ± 2 kcal/mol
TiI4 + CrI3: no products of lower energy found


ZnBr2 + Ag: no products of lower energy found
3 PtTe2 + 5 Er -> ErPt3 + 2 Er2Te3   -17.09 ± 0.5 eV
VF5 + LuF3: no products of lower energy found


Reaction energies between solids at 0 K

3 ZnBr2 + Nd2Te3 ⟶ 3 ZnTe + 2 NdBr3   -242 ± 40 kJ/mol
Al2O3 + 2 YN ⟶ 2 AlN + Y2O3   -124 ± 30 kJ/mol


Lowest-energy products of mixtures of solids, 0 K

ZnBr2 + Ir: no products of lower energy found

Yb2O3 + OsO2: no products of lower energy found

ErCl3 + Hf: no products of lower energy found

Y2O3 + Nd: no products of lower energy found

Pm2Se3 + 2 Cs -> Cs2Se + 2 PmSe
Formation energies (kJ/mol): Pm2Se3 -1078; Cs 0; Cs2Se -374; PmSe -421.
ΔE = 1×(-374) + 2×(-421) − 1×(-1078) − 2×(0) = -138 ± 30 kJ/mol

PdS + 2 Pt -> PdPt + PtS
Formation energies (kJ/mol): PdS -85; Pt 0; PdPt -9; PtS -79.
ΔE = 1×(-9) + 1×(-79) − 1×(-85) − 2×(0) = -3 ± 13 kJ/mol


Reaction energies between solids at 0 K

3 ZnBr2 + Y2S3 = 3 ZnS + 2 YBr3   -1.42 ± 0.3 eV
La2O3 + 2 LuBr3 = 2 LaBr3 + Lu2O3   -3.72 ± 0.2 eV
2 AgF + BaS = Ag2S + BaF2   -3.75 ± 0.14 eV
3 AgI + LaN = Ag3N + LaI3   1.08 ± 0.3 eV


Lowest-energy products of mixtures of solids, 0 K

3 ZnBr2 + 2 Ho = 3 Zn + 2 HoBr3
Formation energies (kJ/mol): ZnBr2 -320.4; Ho 0.0; Zn 0.0; HoBr3 -786.1.
ΔE = 3×(0.0) + 2×(-786.1) − 3×(-320.4) − 2×(0.0) ≈ -611 ± 20 kJ/mol

Ge3N4 + NdN: no products of lower energy found

3 ThI4 + 4 Tb = 3 Th + 4 TbI3
Formation energies (kJ/mol): ThI4 -669.9; Tb 0.0; Th 0.0; TbI3 -579.6.
ΔE = 3×(0.0) + 4×(-579.6) − 3×(-669.9) − 4×(0.0) ≈ -309 ± 40 kJ/mol

3 TcCl4 + Ru = RuCl3 + 3 TcCl3
Formation energies (kJ/mol): TcCl4 -389; Ru 0; RuCl3 -257; TcCl3 -311.
ΔE = 1×(-257) + 3×(-311) − 3×(-389) − 1×(0) = -23 ± 30 kJ/mol

NiF2 + MnF4: no products of lower energy found

MgCl2 + VCl5: no products of lower energy found


13 ZnBr2 + 12 Sm → 13 Zn + 2 Sm6Br13   -44.31 ± 0.8 eV
Er2S3 + Th → 2 ErS + ThS   -1.12 ± 0.5 eV
Gd2S3 + 2 Nd → Gd + GdS + 2 NdS   -2.10 ± 0.2 eV
CeI3 + SbI3: no products of lower energy found
9 PaCl5 + 7 In → In7Cl9 + 9 PaCl4   -6.22 ± 0.8 eV
Gd2S3 + Rh2S3: no products of lower energy found
3 K2O + 2 La → 6 K + La2O3   -7.69 ± 0.2 eV
Bi2S3 + Li2S: no products of lower energy found
BaF2 + Tm: no products of lower energy found
4 TlI3 + 7 Hg → 3 Hg2I2 + Tl4HgI6   -4.58 ± 0.5 eV


Crystal structure (±0.7 kcal/mol per atom)

CaZn2Br6O6
Space group P1 (No. 1), 30 atoms in the conventional cell
Cell: a = 6.385 Å, b = 7.975 Å, c = 14.771 Å, α = 86.24 °, β = 81.51 °, γ = 86.27 °
Ca ×1 at 0.5994 0.5824 0.2509; neighbours 5 O at 2.23–2.78 Å, 2 Br at 2.92–3.16 Å
Ca ×1 at 0.4892 0.5253 0.7383; neighbours 5 O at 2.28–2.73 Å, 2 Br at 2.92–3.00 Å
Zn ×1 at 0.9283 0.1339 0.1802; neighbours 4 Br at 2.32–2.49 Å
Zn ×1 at 0.9588 0.8418 0.8182; neighbours 4 Br at 2.36–2.49 Å
Zn ×1 at 0.0669 0.2088 0.7455; neighbours 2 O at 1.97–2.04 Å, 2 Br at 2.38–2.43 Å
Zn ×1 at 0.0227 0.8418 0.2802; neighbours 2 O at 1.98–2.02 Å, 3 Br at 2.45–2.65 Å
Br ×1 at 0.8291 0.3845 0.1048; neighbours 1 Zn at 2.32 Å, 1 Ca at 2.92 Å
Br ×1 at 0.1070 0.5872 0.8788; neighbours 1 Zn at 2.36 Å, 1 Ca at 3.00 Å
Br ×1 at 0.8549 0.8591 0.1262; neighbours 2 Zn at 2.48–2.65 Å, 1 Ca at 3.16 Å
Br ×1 at 0.0066 0.0968 0.8999; neighbours 2 Zn at 2.38–2.49 Å
Br ×1 at 0.5932 0.8394 0.8079; neighbours 1 Zn at 2.36 Å, 1 Ca at 2.92 Å
Br ×1 at 0.2935 0.0544 0.1984; neighbours 2 Zn at 2.43–2.61 Å
Br ×1 at 0.7902 0.0733 0.3452; neighbours 2 Zn at 2.45–2.49 Å
Br ×1 at 0.1420 0.9485 0.6677; neighbours 2 Zn at 2.43–2.48 Å
Br ×1 at 0.1131 0.4999 0.3441; neighbours 3 O at 1.78–2.13 Å
Br ×1 at 0.9954 0.5001 0.6360; neighbours 3 O at 1.77–2.16 Å
Br ×1 at 0.7210 0.7913 0.5353; neighbours 1 O at 1.82 Å
Br ×1 at 0.5022 0.4302 0.4646; neighbours 1 O at 1.84 Å
O ×1 at 0.8262 0.3710 0.7128; neighbours 1 Br at 1.77 Å, 1 Zn at 2.04 Å, 1 Ca at 2.40 Å
O ×1 at 0.2595 0.6794 0.3040; neighbours 1 Br at 1.78 Å, 1 Zn at 1.98 Å, 1 Ca at 2.30 Å
O ×1 at 0.3301 0.4568 0.1437; neighbours 1 O at 1.27 Å, 1 Ca at 2.77 Å
O ×1 at 0.5827 0.4597 0.9120; neighbours 1 O at 1.27 Å, 1 Ca at 2.73 Å
O ×1 at 0.4780 0.2486 0.8512; neighbours 1 O at 1.27 Å, 1 Ca at 2.68 Å
O ×1 at 0.4354 0.7008 0.0934; neighbours 1 O at 1.27 Å, 1 Ca at 2.78 Å
O ×1 at 0.4204 0.3875 0.3547; neighbours 2 Br at 1.84–2.13 Å, 1 Ca at 2.34 Å
O ×1 at 0.6889 0.5920 0.6014; neighbours 2 Br at 1.82–2.16 Å, 1 Ca at 2.28 Å
O ×1 at 0.2250 0.3959 0.6815; neighbours 1 Br at 1.83 Å, 1 Zn at 1.97 Å, 1 Ca at 2.32 Å
O ×1 at 0.8799 0.6248 0.3184; neighbours 1 Br at 1.81 Å, 1 Zn at 2.02 Å, 1 Ca at 2.23 Å
O ×1 at 0.5345 0.3069 0.9214; neighbours 2 O at 1.27 Å
O ×1 at 0.3259 0.5778 0.0833; neighbours 2 O at 1.27 Å
Volume 370.6 Å³ per formula unit, formation energy -245 kcal/mol


Polymorphs of K4MgZn4H16Br12O8 (±7 kcal/mol)

A) P1, 886.4 Å³ per formula unit, energy above the lowest 0.0 kcal/mol
   K: 1 to 2 O at 2.70–3.01 Å, 6 to 7 Br at 3.21–4.04 Å
   Mg: 2 O at 1.98–2.02 Å, 2 Br at 2.60–3.19 Å
   Zn: 0 to 1 O at 2.00–2.04 Å, 2 to 3 Br at 2.35–2.80 Å
   H: 1 O at 0.97–1.00 Å
   Br: 0 to 1 Zn at 2.35–2.80 Å, 1 to 3 K at 3.21–4.04 Å, 0 to 1 Mg at 2.60–3.19 Å
   O: 2 H at 0.97–1.00 Å, 0 to 1 Zn at 2.00–2.04 Å, 0 to 1 K at 2.70–3.01 Å, 0 to 1 Mg at 1.98–2.02 Å

B) P1, 901.4 Å³ per formula unit, energy above the lowest 46.4 kcal/mol
   K: 1 to 3 O at 2.72–3.42 Å, 5 to 7 Br at 3.22–3.93 Å
   Mg: 2 Br at 2.88–3.26 Å
   Zn: 1 O at 1.98–2.03 Å, 3 Br at 2.37–2.41 Å
   H: 1 O at 0.97–0.99 Å
   Br: 1 Zn at 2.37–2.41 Å, 1 to 3 K at 3.22–3.93 Å, 0 to 1 Mg at 2.88–3.26 Å
   O: 2 H at 0.97–0.99 Å, 0 to 1 Zn at 1.98–2.03 Å, 0 to 2 K at 2.72–3.42 Å

C) P1, 846.3 Å³ per formula unit, energy above the lowest 9.0 kcal/mol
   K: 2 O at 2.71–3.47 Å, 4 to 7 Br at 3.16–3.98 Å
   Mg: 1 O at 2.06 Å, 3 Br at 2.59–2.84 Å
   Zn: 1 O at 2.03–2.18 Å, 1 to 3 Br at 2.36–2.66 Å
   H: 1 O at 0.97–0.99 Å
   Br: 0 to 1 Zn at 2.36–2.66 Å, 0 to 1 Mg at 2.59–2.84 Å, 1 to 3 K at 3.16–3.98 Å
   O: 2 H at 0.97–0.99 Å, 0 to 1 Zn at 2.03–2.18 Å, 1 K at 2.71–3.47 Å, 0 to 1 Mg at 2.06 Å

D) P1, 835.6 Å³ per formula unit, energy above the lowest 6.1 kcal/mol
   K: 1 to 2 O at 2.64–3.04 Å, 6 to 7 Br at 3.15–4.17 Å
   Mg: 1 O at 2.17 Å, 3 Br at 2.56–2.66 Å
   Zn: 1 O at 2.02–2.17 Å, 1 to 3 Br at 2.37–2.79 Å
   H: 1 O at 0.97–0.99 Å
   Br: 0 to 1 Zn at 2.37–2.79 Å, 1 to 3 K at 3.15–4.17 Å, 0 to 1 Mg at 2.56–2.66 Å
   O: 2 H at 0.97–0.99 Å, 0 to 1 Zn at 2.02–2.17 Å, 0 to 1 K at 2.64–3.04 Å, 0 to 1 Mg at 2.17 Å